# Lowest-energy products of mixtures of solids, 0 K (calculated)

Lu2Te3 + Ni: no products of lower energy found
Ho2O3 + CaO: no products of lower energy found
3 PtF4 + 2 Re → 3 Pt + 2 ReF6   -9.98 ± 0.3 eV
AgBr + SbBr3: no products of lower energy found